# Relaxed crystal structure (calculated, machine-learned potential, ±0.7 kcal/mol per atom)

AgCrSnS4
Space group Imma (No. 74), 28 atoms in the conventional cell
Cell: a = 7.235 Å, b = 7.495 Å, c = 10.382 Å
Cr ×4; neighbours 6 S at 2.42 Å
Ag ×4; neighbours 4 S at 2.45–2.50 Å
Sn ×4; neighbours 6 S at 2.53–2.56 Å
S ×8; neighbours 1 Cr at 2.43 Å, 1 Ag at 2.50 Å, 2 Sn at 2.56 Å
S ×8; neighbours 2 Cr at 2.42 Å, 1 Ag at 2.45 Å, 1 Sn at 2.53 Å
Volume 140.7 Å³ per formula unit, formation energy -102 kcal/mol

# Relaxed crystal structures

Ag2Cr3TaS8
Space group Pmc2_1 (No. 26), 28 atoms in the conventional cell
Cell: a = 3.437 Å, b = 12.950 Å, c = 11.019 Å
Ta ×2 at 0.5000 0.6534 0.9163; neighbours 6 S at 2.43–2.46 Å
Cr ×2 at 0.5000 0.1337 0.9442; neighbours 6 S at 2.37–2.44 Å
Cr ×2 at 0.0000 0.3514 0.0572; neighbours 6 S at 2.33–2.49 Å
Cr ×2 at 0.0000 0.8457 0.0843; neighbours 6 S at 2.35–2.44 Å
Ag ×2 at 0.5000 0.9420 0.7465; neighbours 8 S at 2.73–3.06 Å
Ag ×2 at 0.0000 0.5848 0.2521; neighbours 8 S at 2.81–3.16 Å
S ×2 at 0.0000 0.5296 0.9725; neighbours 2 Ta at 2.43 Å, 1 Cr at 2.49 Å, 2 Ag at 2.85–3.16 Å
S ×2 at 0.5000 0.9580 0.0237; neighbours 3 Cr at 2.35–2.44 Å, 2 Ag at 2.78–3.06 Å
S ×2 at 0.5000 0.3155 0.9159; neighbours 3 Cr at 2.37 Å, 2 Ag at 2.81 Å
S ×2 at 0.0000 0.1733 0.0899; neighbours 3 Cr at 2.33–2.41 Å, 2 Ag at 2.86 Å
S ×2 at 0.0000 0.7826 0.8754; neighbours 2 Ta at 2.44 Å, 1 Cr at 2.44 Å, 2 Ag at 3.04 Å
S ×2 at 0.5000 0.7185 0.1234; neighbours 2 Cr at 2.42 Å, 1 Ta at 2.43 Å, 2 Ag at 2.82 Å
S ×2 at 0.0000 0.0998 0.7963; neighbours 3 Cr at 2.41–2.44 Å, 2 Ag at 2.73 Å
S ×2 at 0.5000 0.4012 0.2023; neighbours 2 Cr at 2.43 Å, 1 Ta at 2.46 Å, 2 Ag at 2.98 Å
Volume 245.2 Å³ per formula unit, formation energy -229 kcal/mol

Ag2Cr3TaS8
Space group P222_1 (No. 17), 28 atoms in the conventional cell
Cell: a = 7.163 Å, b = 7.264 Å, c = 10.193 Å
Ta ×2 at 0.5000 0.2514 0.7500; neighbours 6 S at 2.44 Å
Cr ×2 at 0.7424 0.5000 0.0000; neighbours 6 S at 2.39–2.43 Å
Cr ×2 at 0.7427 0.0000 0.0000; neighbours 6 S at 2.39–2.44 Å
Cr ×2 at 0.0000 0.2504 0.7500; neighbours 6 S at 2.40–2.43 Å
Ag ×4 at 0.7691 0.2492 0.3776; neighbours 4 S at 2.41–2.46 Å
S ×4 at 0.7521 0.4783 0.7627; neighbours 2 Cr at 2.43 Å, 1 Ag at 2.45 Å, 1 Ta at 2.45 Å
S ×4 at 0.5166 0.2502 0.9894; neighbours 2 Cr at 2.43 Å, 1 Ta at 2.44 Å, 1 Ag at 2.46 Å
S ×4 at 0.7518 0.0234 0.7627; neighbours 2 Cr at 2.43 Å, 1 Ag at 2.45 Å, 1 Ta at 2.45 Å
S ×4 at 0.0411 0.2504 0.5163; neighbours 3 Cr at 2.39 Å, 1 Ag at 2.41 Å
Volume 265.2 Å³ per formula unit, formation energy -256 kcal/mol

Ag2Cr3TaS8
Space group Pm (No. 6), 14 atoms in the conventional cell
Cell: a = 5.911 Å, b = 3.440 Å, c = 12.703 Å, β = 90.69 °
Ta ×1 at 0.5081 0.5000 0.7496; neighbours 6 S at 2.39–2.50 Å
Cr ×1 at 0.0267 0.0000 0.2451; neighbours 6 S at 2.36–2.42 Å
Cr ×1 at 0.9771 0.0000 0.7497; neighbours 6 S at 2.40–2.43 Å
Cr ×1 at 0.4911 0.5000 0.2556; neighbours 6 S at 2.35–2.42 Å
Ag ×1 at 0.5174 0.5000 0.0107; neighbours 6 S at 2.63–2.85 Å
Ag ×1 at 0.0038 0.0000 0.4900; neighbours 6 S at 2.62–2.76 Å
S ×1 at 0.1713 0.5000 0.1384; neighbours 3 Cr at 2.36–2.39 Å, 1 Ag at 2.63 Å
S ×1 at 0.8307 0.5000 0.8643; neighbours 1 Ta at 2.39 Å, 2 Cr at 2.42 Å, 1 Ag at 2.64 Å
S ×1 at 0.6516 0.0000 0.6307; neighbours 1 Cr at 2.43 Å, 2 Ta at 2.45 Å, 1 Ag at 2.76 Å
S ×1 at 0.3474 0.0000 0.3622; neighbours 3 Cr at 2.35–2.40 Å, 1 Ag at 2.62 Å
S ×1 at 0.6722 0.0000 0.1518; neighbours 3 Cr at 2.39–2.42 Å, 2 Ag at 2.64 Å
S ×1 at 0.3119 0.0000 0.8580; neighbours 1 Cr at 2.40 Å, 2 Ta at 2.50 Å, 2 Ag at 2.85 Å
S ×1 at 0.1457 0.5000 0.6454; neighbours 2 Cr at 2.40 Å, 1 Ta at 2.50 Å, 2 Ag at 2.74 Å
S ×1 at 0.8450 0.5000 0.3485; neighbours 3 Cr at 2.39–2.42 Å, 2 Ag at 2.65 Å
Volume 258.2 Å³ per formula unit, formation energy -238 kcal/mol